## Relaxed crystal structures (calculated, ±1.2 kcal/mol per atom)

Fe2Co4GaSi
Space group R-3m (No. 166), 24 atoms in the conventional cell
Cell: a = 4.002 Å, c = 19.613 Å
Ga ×3 at 0.0000 0.0000 0.0000; neighbours 8 Co at 2.47–2.50 Å, 6 Fe at 2.82 Å
Fe ×6 at 0.0000 0.0000 0.7493; neighbours 8 Co at 2.41–2.50 Å, 3 Ga at 2.82 Å, 3 Si at 2.84 Å
Co ×6 at 0.3333 0.6667 0.7943; neighbours 4 Fe at 2.41–2.47 Å, 3 Si at 2.43 Å, 1 Ga at 2.50 Å, 6 Co at 2.77–2.83 Å
Co ×6 at 0.6667 0.3333 0.9554; neighbours 1 Si at 2.39 Å, 4 Fe at 2.43–2.50 Å, 3 Ga at 2.47 Å, 6 Co at 2.83–2.90 Å
Si ×3 at 0.6667 0.3333 0.8333; neighbours 8 Co at 2.39–2.43 Å, 6 Fe at 2.84 Å
Volume 90.7 Å³ per formula unit, formation energy -61 kcal/mol
Same arrangement of atoms: CrMnNi4Sn2, Mn2Pd4InSb, CrNiCu4Sn2, VMnNi4Sn2

BaPO3F
Space group P2_1/c (No. 14), 48 atoms in the conventional cell
Cell: a = 9.242 Å, b = 8.652 Å, c = 9.107 Å, β = 104.58 °
Ba ×4 at 0.5704 0.8229 0.7111; neighbours 9 O at 2.71–3.13 Å, 2 F at 2.85–3.31 Å
Ba ×4 at 0.0253 0.6769 0.6890; neighbours 9 O at 2.71–3.21 Å, 2 F at 2.72–3.42 Å
P ×4 at 0.2780 0.5589 0.4802; neighbours 3 O at 1.50 Å, 1 F at 1.60 Å
P ×4 at 0.7780 0.9297 0.4675; neighbours 3 O at 1.50 Å, 1 F at 1.60 Å
O ×4 at 0.3344 0.6041 0.6444; neighbours 1 P at 1.51 Å, 3 Ba at 2.80–3.05 Å
O ×4 at 0.1140 0.5948 0.4158; neighbours 1 P at 1.51 Å, 3 Ba at 2.73–2.90 Å
O ×4 at 0.3231 0.4001 0.4431; neighbours 1 P at 1.50 Å, 3 Ba at 2.71–3.21 Å
O ×4 at 0.6100 0.9285 0.4144; neighbours 1 P at 1.51 Å, 3 Ba at 2.78–2.96 Å
O ×4 at 0.8362 0.9348 0.6379; neighbours 1 P at 1.51 Å, 3 Ba at 2.74–2.87 Å
O ×4 at 0.8555 0.8127 0.3924; neighbours 1 P at 1.50 Å, 3 Ba at 2.71–3.00 Å
F ×4 at 0.3595 0.6777 0.3924; neighbours 1 P at 1.60 Å, 3 Ba at 2.85–3.42 Å
F ×4 at 0.8237 0.0939 0.4131; neighbours 1 P at 1.60 Å, 1 Ba at 2.72 Å
Volume 88.1 Å³ per formula unit, formation energy -446 kcal/mol

HfCoGa
Space group P-62m (No. 189), 9 atoms in the conventional cell
Cell: a = 6.995 Å, c = 3.209 Å
Hf ×3 at 0.3964 0.3964 0.5000; neighbours 5 Co at 2.68–2.77 Å, 6 Ga at 2.84–2.93 Å, 6 Hf at 3.21–3.72 Å
Ga ×3 at 0.7313 0.7313 0.0000; neighbours 4 Co at 2.47–2.59 Å, 6 Hf at 2.84–2.93 Å
Co ×2 at 0.6667 0.3333 0.0000; neighbours 3 Ga at 2.59 Å, 6 Hf at 2.68 Å, 2 Co at 3.21 Å
Co ×1 at 0.0000 0.0000 0.5000; neighbours 6 Ga at 2.47 Å, 3 Hf at 2.77 Å, 2 Co at 3.21 Å
Volume 45.3 Å³ per formula unit, formation energy -42 kcal/mol

LiTiO2
Space group R3m (No. 160), 12 atoms in the conventional cell
Cell: a = 2.886 Å, c = 15.441 Å
Li ×3 at 0.6667 0.3333 0.1611; neighbours 6 O at 2.10–2.25 Å
Ti ×3 at 0.0000 0.0000 0.0014; neighbours 6 O at 2.03 Å, 6 Ti at 2.89 Å
O ×3 at 0.3333 0.6667 0.2592; neighbours 3 Ti at 2.03 Å, 3 Li at 2.25 Å
O ×3 at 0.3333 0.6667 0.0783; neighbours 3 Ti at 2.05 Å, 3 Li at 2.10 Å
Volume 37.1 Å³ per formula unit, formation energy -255 kcal/mol

Tb20Ni19In40
Space group P-4m2 (No. 115), 79 atoms in the conventional cell
Cell: a = 13.306 Å, c = 9.031 Å
Tb ×8 at 0.2045 0.2990 0.2647; neighbours 4 Ni at 2.99–3.40 Å, 10 In at 3.11–3.66 Å, 4 Tb at 3.92–4.61 Å
Tb ×2 at 0.0000 0.5000 0.3641; neighbours 4 Ni at 2.94–3.01 Å, 8 In at 3.24–3.32 Å, 6 Tb at 3.92–4.80 Å
Tb ×4 at 0.2776 0.5000 0.7664; neighbours 4 Ni at 2.91–3.63 Å, 9 In at 3.06–3.34 Å, 3 Tb at 3.74–3.95 Å
Tb ×4 at 0.0000 0.2202 0.7632; neighbours 5 Ni at 2.92–3.77 Å, 9 In at 3.06–3.33 Å, 3 Tb at 3.78–3.99 Å
Tb ×2 at 0.0000 0.5000 0.8327; neighbours 4 Ni at 3.01 Å, 8 In at 3.22–3.33 Å, 6 Tb at 3.74–4.80 Å
In ×4 at 0.6532 0.6532 0.0000; neighbours 3 Ni at 2.69–2.88 Å, 4 In at 2.98–3.25 Å, 4 Tb at 3.07–3.11 Å
In ×4 at 0.8478 0.8478 0.0000; neighbours 3 Ni at 2.69–2.86 Å, 4 In at 3.01–3.25 Å, 4 Tb at 3.08–3.16 Å
In ×4 at 0.6165 0.5000 0.2342; neighbours 2 Ni at 2.62–2.66 Å, 6 In at 2.96–3.16 Å, 4 Tb at 3.34–3.59 Å
In ×4 at 0.0000 0.8839 0.2402; neighbours 3 Ni at 2.65–2.81 Å, 6 In at 3.00–3.17 Å, 4 Tb at 3.31–3.66 Å
In ×4 at 0.8334 0.5000 0.0916; neighbours 3 Ni at 2.72–2.99 Å, 5 Tb at 3.14–3.31 Å, 5 In at 3.15–3.25 Å
In ×4 at 0.0000 0.6676 0.0923; neighbours 3 Ni at 2.71–2.90 Å, 5 In at 3.15–3.25 Å, 5 Tb at 3.17–3.33 Å
In ×8 at 0.1334 0.3665 0.5909; neighbours 3 Ni at 2.69–2.83 Å, 6 Tb at 3.06–3.35 Å, 3 In at 3.15–3.55 Å
In ×4 at 0.1383 0.1383 0.5000; neighbours 3 Ni at 2.60–2.78 Å, 4 In at 3.00–3.15 Å, 4 Tb at 3.14–3.20 Å
In ×4 at 0.3711 0.3711 0.5000; neighbours 2 Ni at 2.72 Å, 6 In at 2.96–3.43 Å, 4 Tb at 3.21 Å
Ni ×4 at 0.7759 0.5000 0.4111; neighbours 6 In at 2.66–2.99 Å, 4 Tb at 2.99–3.29 Å
Ni ×4 at 0.0000 0.7194 0.4047; neighbours 6 In at 2.65–2.90 Å, 4 Tb at 2.94–3.34 Å
Ni ×8 at 0.3427 0.1564 0.0997; neighbours 5 In at 2.69–2.83 Å, 5 Tb at 2.91–3.40 Å
Ni ×1 at 0.5000 0.5000 0.0000; neighbours 8 In at 2.62–2.88 Å, 4 Tb at 3.63 Å
Ni ×1 at 0.0000 0.0000 0.0000; neighbours 8 In at 2.66–2.86 Å, 4 Tb at 3.63 Å
Ni ×1 at 0.0000 0.0000 0.5000; neighbours 8 In at 2.60–2.81 Å, 4 Tb at 3.77 Å
Volume 1599.0 Å³ per formula unit, formation energy -1022 kcal/mol

NaLiZnS2
Space group P3m1 (No. 156), 5 atoms in the conventional cell
Cell: a = 3.936 Å, c = 6.728 Å
Na ×1 at 0.6667 0.3333 0.0253; neighbours 6 S at 2.81–2.99 Å
Li ×1 at 0.0000 0.0000 0.3532; neighbours 4 S at 2.34–2.58 Å
Zn ×1 at 0.3333 0.6667 0.6141; neighbours 4 S at 2.31–2.42 Å
S ×1 at 0.0000 0.0000 0.7373; neighbours 3 Zn at 2.42 Å, 1 Li at 2.58 Å, 3 Na at 2.99 Å
S ×1 at 0.3333 0.6667 0.2701; neighbours 1 Zn at 2.31 Å, 3 Li at 2.34 Å, 3 Na at 2.81 Å
Volume 90.2 Å³ per formula unit, formation energy -149 kcal/mol